TaCo polymorphs (computed, ±1.3 kJ/mol)

a) Pm-3m, 28.8 Å³ per formula unit, energy above the lowest 20.4 kJ/mol; a = 3.065 Å
   Ta: 8 Co at 2.65 Å, 6 Ta at 3.06 Å
   Co: 8 Ta at 2.65 Å, 6 Co at 3.06 Å

b) R-3m, 27.9 Å³ per formula unit, energy above the lowest 0.0 kJ/mol; a = 4.898 Å, c = 52.283 Å
   Ta: 4 to 12 Ta at 2.62–4.19 Å, 6 to 12 Co at 2.52–2.99 Å
   Co: 4 to 6 Co at 2.39–2.50 Å, 6 to 8 Ta at 2.52–2.99 Å

* * *

Relaxed crystal structure (±0.05 eV per atom)

TaCo3
Space group Pm-3m (No. 221), 4 atoms in the conventional cell
Cell: a = 3.631 Å
Ta ×1; neighbours 12 Co at 2.57 Å, 6 Ta at 3.63 Å
Co ×3; neighbours 4 Ta at 2.57 Å, 8 Co at 2.57 Å
Volume 47.9 Å³ per formula unit, formation energy -0.91 eV per formula unit

* * *

Ta2Co polymorphs (±1.9 kJ/mol)

a) I4/mcm, 46.2 Å³ per formula unit, energy above the lowest 0.0 kJ/mol; a = 6.096 Å, c = 4.967 Å
   Ta (0.661, 0.161, 0.500): 4 Co at 2.60 Å, 11 Ta at 2.78–3.24 Å
   Co (0.000, 0.000, 0.250): 2 Co at 2.48 Å, 8 Ta at 2.60 Å
b) Cmcm, 46.9 Å³ per formula unit, energy above the lowest 34.0 kJ/mol; a = 5.076 Å, b = 8.802 Å, c = 8.394 Å
   Ta (0.500, 0.800, 0.250): 4 Co at 2.41–2.67 Å, 12 Ta at 2.74–4.22 Å
   Ta (0.500, 0.000, 0.500): 4 Co at 2.53 Å, 14 Ta at 2.74–4.22 Å
   Ta (0.000, 0.169, 0.568): 6 Co at 2.85–3.09 Å, 10 Ta at 2.91–3.18 Å
   Co (0.754, 0.066, 0.250): 10 Ta at 2.41–3.09 Å, 2 Co at 2.50–2.57 Å